Relaxed crystal structures (computed, machine-learned potential, ±1.2 kcal/mol per atom)

LiMg6Ce
Space group Pm (No. 6), 8 atoms in the conventional cell
Cell: a = 6.439 Å, b = 5.047 Å, c = 6.519 Å, β = 110.35 °
Li ×1; neighbours 9 Mg at 3.03–3.33 Å, 2 Ce at 3.29 Å
Ce ×1; neighbours 12 Mg at 3.21–3.87 Å, 2 Li at 3.29 Å, 2 Ce at 5.05 Å
Mg ×1; neighbours 6 Mg at 3.03–3.31 Å, 2 Li at 3.25–3.30 Å, 2 Ce at 3.36 Å
Mg ×1; neighbours 8 Mg at 3.10–3.33 Å, 1 Li at 3.13 Å, 2 Ce at 3.33 Å
Mg ×1; neighbours 2 Li at 3.19–3.33 Å, 8 Mg at 3.21–3.35 Å, 2 Ce at 3.63 Å
Mg ×1; neighbours 7 Mg at 3.06–3.34 Å, 2 Ce at 3.24–3.31 Å, 2 Li at 3.33 Å
Mg ×1; neighbours 2 Li at 3.03 Å, 8 Mg at 3.10–3.35 Å, 2 Ce at 3.60–3.87 Å
Mg ×1; neighbours 9 Mg at 3.03–3.33 Å, 2 Ce at 3.21–3.31 Å
Volume 198.6 Å³ per formula unit, formation energy 2 kcal/mol

---

Na2VPO6
Space group P2_1/c (No. 14), 40 atoms in the conventional cell
Cell: a = 6.106 Å, b = 12.414 Å, c = 8.085 Å, β = 119.31 °
Na ×4; neighbours 6 O at 2.32–2.89 Å
Na ×4; neighbours 6 O at 2.28–2.93 Å
V ×4; neighbours 5 O at 1.63–2.03 Å
P ×4; neighbours 4 O at 1.50–1.56 Å
O ×4; neighbours 1 P at 1.54 Å, 1 V at 1.96 Å, 1 Na at 2.44 Å
O ×4; neighbours 1 P at 1.56 Å, 1 V at 2.00 Å, 2 Na at 2.39–2.89 Å
O ×4; neighbours 1 P at 1.55 Å, 1 V at 2.03 Å, 2 Na at 2.28–2.51 Å
O ×4; neighbours 1 V at 1.64 Å, 3 Na at 2.35–2.93 Å
O ×4; neighbours 1 P at 1.50 Å, 3 Na at 2.30–2.47 Å
O ×4; neighbours 1 V at 1.63 Å, 1 Na at 2.32 Å
Volume 133.6 Å³ per formula unit, formation energy −573 kcal/mol

---

RuI
Space group P6_3mc (No. 186), 4 atoms in the conventional cell
Cell: a = 3.729 Å, c = 8.016 Å
Ru ×2; neighbours 4 I at 2.54–2.66 Å
I ×2; neighbours 4 Ru at 2.54–2.66 Å
Volume 48.3 Å³ per formula unit, formation energy 45 kcal/mol
Same arrangement of atoms: PdN, RhBr, IrI

---

SiO2
Space group I4/mmm (No. 139), 96 atoms in the conventional cell
Cell: a = 14.077 Å, c = 10.261 Å
Si ×16; neighbours 4 O at 1.60 Å
Si ×16; neighbours 4 O at 1.60 Å
O ×8; neighbours 2 Si at 1.60 Å
O ×32; neighbours 2 Si at 1.60 Å
O ×16; neighbours 2 Si at 1.61 Å
O ×8; neighbours 2 Si at 1.60 Å
Volume 63.5 Å³ per formula unit, formation energy −218 kcal/mol